## Relaxed crystal structures (computed, from a machine-learned potential, ±1.2 kcal/mol per atom)

### NbCo2
Space group Fd-3m (No. 227), 24 atoms in the conventional cell, origin choice 2
Cell: a = 6.730 Å
Nb ×8 at 0.3750 0.8750 0.3750
Co ×16 at 0.5000 0.0000 0.0000
Volume 38.1 Å³ per formula unit, formation energy -12 kcal/mol

### Li3V2F9
Space group C2 (No. 5), 28 atoms in the conventional cell
Cell: a = 9.768 Å, b = 5.137 Å, c = 7.305 Å, β = 97.21 °
Li ×4 at 0.3616 0.1876 0.5371
Li ×2 at 0.5000 0.4709 0.0000
V ×4 at 0.3603 0.9752 0.1539
F ×4 at 0.2541 0.2709 0.0424
F ×4 at 0.4617 0.1864 0.3333
F ×4 at 0.2509 0.9079 0.3540
F ×4 at 0.4699 0.6825 0.1891
F ×2 at 0.0000 0.6082 0.0000
Volume 181.8 Å³ per formula unit, formation energy -1001 kcal/mol


## Relaxed crystal structures (±1.5 kcal/mol per atom)

BaH2O2
Space group P2_1/c (No. 14), 40 atoms in the conventional cell
Cell: a = 6.744 Å, b = 7.831 Å, c = 10.956 Å, β = 122.39 °
Ba ×4 at 0.8552 0.8573 0.6045; neighbours 9 O at 2.67–3.64 Å
Ba ×4 at 0.4640 0.9488 0.1814; neighbours 8 O at 2.63–3.49 Å
H ×4 at 0.0726 0.9646 0.8835; neighbours 1 O at 0.97 Å
H ×4 at 0.6986 0.1485 0.4739; neighbours 1 O at 0.98 Å
H ×4 at 0.6821 0.2686 0.6216; neighbours 1 O at 0.97 Å
H ×4 at 0.0444 0.2596 0.0969; neighbours 1 O at 0.97 Å
O ×4 at 0.2037 0.0087 0.8799; neighbours 1 H at 0.97 Å, 4 Ba at 2.68–2.90 Å
O ×4 at 0.7667 0.1379 0.4148; neighbours 1 H at 0.98 Å, 4 Ba at 2.67–2.86 Å
O ×4 at 0.6135 0.1558 0.6058; neighbours 1 H at 0.97 Å, 5 Ba at 2.74–3.64 Å
O ×4 at 0.1915 0.2014 0.1608; neighbours 1 H at 0.97 Å, 4 Ba at 2.63–3.01 Å
Volume 61.1 Å³ per formula unit, formation energy -233 kcal/mol

K2InGaF6
Space group Fm-3m (No. 225), 40 atoms in the conventional cell
Cell: a = 8.946 Å
K ×8 at 0.2500 0.7500 0.2500; neighbours 12 F at 3.17 Å
In ×4 at 0.5000 0.5000 0.0000; neighbours 6 F at 2.05 Å
Ga ×4 at 0.0000 0.5000 0.0000
F ×24 at 0.5000 0.5000 0.7703; neighbours 1 In at 2.05 Å, 4 K at 3.17 Å
Volume 179.0 Å³ per formula unit, formation energy -601 kcal/mol

InSn3
Space group P-6m2 (No. 187), 4 atoms in the conventional cell
Cell: a = 3.306 Å, c = 10.981 Å
In ×1 at 0.0000 0.0000 0.5000; neighbours 6 In at 3.31 Å, 6 Sn at 3.34 Å
Sn ×1 at 0.0000 0.0000 0.0000; neighbours 12 Sn at 3.31–3.34 Å
Sn ×2 at 0.6667 0.3333 0.7502; neighbours 9 Sn at 3.31–3.34 Å, 3 In at 3.34 Å
Volume 103.9 Å³ per formula unit, formation energy 6 kcal/mol

La2Ni9Al
Space group Cmmm (No. 65), 24 atoms in the conventional cell
Cell: a = 5.053 Å, b = 8.592 Å, c = 8.021 Å
La ×4 at 0.0000 0.0000 0.7634; neighbours 16 Ni at 2.86–3.27 Å, 2 Al at 3.29 Å, 8 La at 3.79–5.05 Å
Al ×2 at 0.5000 0.0000 0.5000; neighbours 8 Ni at 2.47–2.49 Å, 4 La at 3.29 Å
Ni ×8 at 0.5000 0.8325 0.7499; neighbours 1 Al at 2.47 Å, 8 Ni at 2.47–2.90 Å, 3 La at 2.86–2.91 Å
Ni ×2 at 0.5000 0.0000 0.0000; neighbours 8 Ni at 2.47–2.49 Å, 4 La at 3.16 Å
Ni ×4 at 0.2500 0.7500 0.5000; neighbours 6 Ni at 2.47–2.53 Å, 2 Al at 2.49 Å, 4 La at 3.27 Å
Ni ×4 at 0.2500 0.2500 0.0000; neighbours 8 Ni at 2.47–2.53 Å, 4 La at 3.13 Å
Volume 174.1 Å³ per formula unit, formation energy -99 kcal/mol

HoPuOs2
Space group Fm-3m (No. 225), 16 atoms in the conventional cell
Cell: a = 6.735 Å
Ho ×4 at 0.0000 0.5000 0.0000; neighbours 8 Os at 2.92 Å, 6 Pu at 3.37 Å, 12 Ho at 4.76 Å
Pu ×4 at 0.5000 0.5000 0.0000; neighbours 8 Os at 2.92 Å, 6 Ho at 3.37 Å
Os ×8 at 0.7500 0.7500 0.2500; neighbours 4 Ho at 2.92 Å, 4 Pu at 2.92 Å, 6 Os at 3.37 Å
Volume 76.4 Å³ per formula unit, formation energy -6 kcal/mol

Pr5C2Br8
Space group P-1 (No. 2), 60 atoms in the conventional cell
Cell: a = 9.034 Å, b = 12.090 Å, c = 16.550 Å, α = 79.74 °, β = 89.75 °, γ = 84.14 °
Pr ×2 at 0.7419 0.0024 0.6961; neighbours 2 C at 2.58 Å, 5 Br at 2.90–3.08 Å
Pr ×2 at 0.8714 0.3685 0.7729; neighbours 4 C at 2.66–2.69 Å, 4 Br at 3.06–3.10 Å
Pr ×2 at 0.1672 0.9347 0.0899; neighbours 1 C at 2.27 Å, 5 Br at 2.93–3.10 Å
Pr ×2 at 0.5860 0.5665 0.6140; neighbours 1 C at 2.27 Å, 5 Br at 2.89–3.10 Å
Pr ×2 at 0.4463 0.7402 0.2455; neighbours 4 C at 2.64–2.71 Å, 4 Br at 3.04–3.09 Å
Pr ×2 at 0.3377 0.5138 0.8013; neighbours 2 C at 2.55 Å, 5 Br at 2.92–3.10 Å
Pr ×2 at 0.6820 0.6298 0.8231; neighbours 2 C at 2.56 Å, 5 Br at 2.90–3.10 Å
Pr ×2 at 0.6193 0.3505 0.9672; neighbours 1 C at 2.27 Å, 5 Br at 2.93–3.09 Å
Pr ×2 at 0.0883 0.1124 0.7231; neighbours 2 C at 2.57 Å, 5 Br at 2.86–3.06 Å
Pr ×2 at 0.8240 0.2711 0.5539; neighbours 1 C at 2.29 Å, 5 Br at 2.87–3.15 Å
C ×2 at 0.4001 0.5211 0.2527; neighbours 1 C at 1.42 Å, 5 Pr at 2.27–2.71 Å
C ×2 at 0.1800 0.7974 0.3082; neighbours 1 C at 1.43 Å, 5 Pr at 2.29–2.69 Å
C ×2 at 0.1767 0.8486 0.2234; neighbours 1 C at 1.43 Å, 5 Pr at 2.27–2.69 Å
C ×2 at 0.6069 0.4283 0.8320; neighbours 1 C at 1.42 Å, 5 Pr at 2.27–2.68 Å
Br ×2 at 0.0636 0.7243 0.0441; neighbours 3 Pr at 2.93–3.07 Å
Br ×2 at 0.1385 0.2085 0.5513; neighbours 2 Pr at 2.87–2.92 Å
Br ×2 at 0.7050 0.5680 0.0127; neighbours 4 Pr at 3.03–3.10 Å
Br ×2 at 0.4861 0.8573 0.0685; neighbours 3 Pr at 2.93–3.06 Å
Br ×2 at 0.2139 0.3113 0.7691; neighbours 4 Pr at 2.93–3.10 Å
Br ×2 at 0.0011 0.5742 0.8193; neighbours 3 Pr at 2.90–3.08 Å
Br ×2 at 0.9014 0.4910 0.5963; neighbours 3 Pr at 2.93–3.06 Å
Br ×2 at 0.2957 0.9270 0.4806; neighbours 2 Pr at 2.87–2.91 Å
Br ×2 at 0.5751 0.9499 0.2807; neighbours 3 Pr at 2.90–3.06 Å
Br ×2 at 0.5079 0.6475 0.4290; neighbours 4 Pr at 3.00–3.10 Å
Br ×2 at 0.9578 0.1037 0.3144; neighbours 2 Pr at 2.86–2.90 Å
Br ×2 at 0.2529 0.1443 0.1330; neighbours 3 Pr at 2.93–3.06 Å
Br ×2 at 0.3423 0.2244 0.3410; neighbours 3 Pr at 2.89–3.08 Å
Br ×2 at 0.3751 0.7331 0.8451; neighbours 3 Pr at 2.92–3.09 Å
Br ×2 at 0.8453 0.9981 0.0999; neighbours 3 Pr at 2.94–3.10 Å
Br ×2 at 0.2629 0.6230 0.6297; neighbours 3 Pr at 2.95–3.15 Å
Volume 442.3 Å³ per formula unit, formation energy -610 kcal/mol

LiFeP4O12
Space group P2_1/c (No. 14), 72 atoms in the conventional cell
Cell: a = 7.661 Å, b = 12.675 Å, c = 11.771 Å, β = 129.70 °
Li ×4 at 0.5596 0.2260 0.5215; neighbours 5 O at 1.85–2.32 Å
Fe ×4 at 0.1282 0.2876 0.9997; neighbours 6 O at 1.94–2.08 Å
P ×4 at 0.6523 0.5733 0.7140; neighbours 4 O at 1.47–1.60 Å
P ×4 at 0.1986 0.1377 0.2498; neighbours 4 O at 1.49–1.60 Å
P ×4 at 0.0523 0.9208 0.2257; neighbours 4 O at 1.46–1.61 Å
P ×4 at 0.4271 0.8575 0.7543; neighbours 4 O at 1.48–1.58 Å
O ×4 at 0.5425 0.8697 0.6814; neighbours 2 P at 1.58 Å, 1 Li at 2.32 Å
O ×4 at 0.2480 0.8873 0.3742; neighbours 1 P at 1.46 Å, 1 Li at 1.85 Å
O ×4 at 0.1455 0.4657 0.2797; neighbours 2 P at 1.58 Å
O ×4 at 0.4571 0.2718 0.6328; neighbours 1 P at 1.49 Å, 1 Li at 2.00 Å, 1 Fe at 2.08 Å
O ×4 at 0.5119 0.6538 0.6002; neighbours 1 P at 1.47 Å, 1 Li at 1.92 Å
O ×4 at 0.2115 0.1528 0.3803; neighbours 1 P at 1.49 Å, 1 Fe at 2.02 Å, 1 Li at 2.25 Å
O ×4 at 0.7437 0.5912 0.8694; neighbours 1 P at 1.50 Å, 1 Fe at 1.94 Å
O ×4 at 0.1794 0.8473 0.6346; neighbours 1 P at 1.48 Å, 1 Fe at 1.97 Å
O ×4 at 0.5118 0.4653 0.6604; neighbours 2 P at 1.58–1.60 Å
O ×4 at 0.1022 0.0269 0.1761; neighbours 2 P at 1.57–1.61 Å
O ×4 at 0.0792 0.2201 0.1328; neighbours 1 P at 1.49 Å, 1 Fe at 2.02 Å
O ×4 at 0.0440 0.3474 0.4003; neighbours 1 P at 1.49 Å, 1 Fe at 1.94 Å
Volume 219.9 Å³ per formula unit, formation energy -987 kcal/mol

CuY2O4
Space group Cmce (No. 64), 28 atoms in the conventional cell
Cell: a = 11.663 Å, b = 5.443 Å, c = 5.441 Å
Y ×8 at 0.8471 0.0000 0.5000; neighbours 8 O at 2.21–2.87 Å
Cu ×4 at 0.0000 0.5000 0.5000; neighbours 4 O at 1.95 Å
O ×8 at 0.0000 0.7929 0.7075; neighbours 2 Cu at 1.95 Å, 4 Y at 2.39–2.87 Å
O ×8 at 0.7500 0.2424 0.7500; neighbours 4 Y at 2.21–2.26 Å
Volume 86.3 Å³ per formula unit, formation energy -494 kcal/mol